# Crystal structures of ThC2 (computed, from a machine-learned potential, ±0.5 kcal/mol)

a) Pnnm, 48.8 Å³ per formula unit, relative energy 9.9 kcal/mol
   Th: 10 C at 2.44–3.36 Å, 12 Th at 4.02–4.66 Å
   C: 1 C at 1.32 Å, 5 Th at 2.44–3.36 Å
b) Pa-3, 47.9 Å³ per formula unit, relative energy 28.9 kcal/mol
   Th: 12 C at 2.55–3.32 Å, 12 Th at 4.08 Å
   C: 1 C at 1.34 Å, 6 Th at 2.55–3.32 Å
c) C2/c, 45.9 Å³ per formula unit, relative energy 0.0 kcal/mol
   Th: 10 C at 2.44–2.90 Å, 12 Th at 3.77–4.20 Å
   C: 1 C at 1.32 Å, 5 Th at 2.44–2.90 Å